## Crystal structures (computed, machine-learned potential, ±0.7 kcal/mol per atom)

### Rb3Cu3Cl8O
Space group P2_1/c (No. 14), 60 atoms in the conventional cell
Cell: a = 13.140 Å, b = 9.464 Å, c = 12.750 Å, β = 112.87 °
Rb ×4 at 0.0603 0.1219 0.2034
Rb ×4 at 0.8227 0.3873 0.9325
Rb ×4 at 0.4143 0.8941 0.2989
Cu ×4 at 0.3644 0.3413 0.3578
Cu ×4 at 0.2259 0.3377 0.4912
Cu ×4 at 0.2671 0.6096 0.4047
Cl ×4 at 0.1692 0.5409 0.5508
Cl ×4 at 0.4067 0.5366 0.2941
Cl ×4 at 0.6008 0.2525 0.4632
Cl ×4 at 0.1368 0.4510 0.2691
Cl ×4 at 0.3162 0.1532 0.4285
Cl ×4 at 0.1692 0.7981 0.3111
Cl ×4 at 0.3689 0.2771 0.7119
Cl ×4 at 0.0836 0.2014 0.4806
O ×4 at 0.3436 0.4389 0.4723
Volume 365.2 Å³ per formula unit, formation energy -455 kcal/mol

### Rb2CuCl4O2
Space group P4_2/nnm (No. 134), 18 atoms in the conventional cell, origin choice 2
Cell: a = 6.844 Å, c = 9.298 Å
Rb ×4 at 0.2500 0.2500 0.0000
Cu ×2 at 0.2500 0.7500 0.7500
Cl ×8 at 0.4874 0.9874 0.7706
O ×4 at 0.2500 0.7500 0.9447
Volume 217.8 Å³ per formula unit, formation energy -158 kcal/mol

### Cu3Se2Cl2O6
Space group C2/m (No. 12), 26 atoms in the conventional cell
Cell: a = 8.856 Å, b = 6.198 Å, c = 7.573 Å, β = 110.76 °
Cu ×4 at 0.9358 0.5000 0.6842
Cu ×2 at 0.5000 0.5000 0.5000
Se ×4 at 0.3435 0.5000 0.7643
Cl ×4 at 0.2114 0.5000 0.1308
O ×8 at 0.0789 0.1908 0.3483
O ×4 at 0.1483 0.5000 0.6329
Volume 194.4 Å³ per formula unit, formation energy -261 kcal/mol


## Crystal structure (±0.03 eV per atom)

### Cu3YSe2ClO8
Space group Pmmn (No. 59), 30 atoms in the conventional cell, origin choice 2
Cell: a = 6.282 Å, b = 9.423 Å, c = 6.935 Å
Y ×2 at 0.7500 0.7500 0.2651
Cu ×4 at 0.0000 0.5000 0.0000
Cu ×2 at 0.2500 0.2500 0.2053
Se ×4 at 0.2500 0.5602 0.4101
Cl ×2 at 0.7500 0.2500 0.1456
O ×4 at 0.7500 0.6113 0.9955
O ×4 at 0.7500 0.6194 0.5735
O ×8 at 0.0392 0.5880 0.2621
Volume 205.3 Å³ per formula unit, formation energy -22.34 eV per formula unit